## Crystal structure (calculated, machine-learned potential, ±1.2 kcal/mol per atom)

Ce2Pd2In
Space group P4/mbm (No. 127), 10 atoms in the conventional cell
Cell: a = 7.714 Å, c = 3.824 Å
Ce ×4 at 0.8247 0.3247 0.5000; neighbours 6 Pd at 2.87–3.05 Å, 4 In at 3.43 Å, 7 Ce at 3.82–4.03 Å
In ×2 at 0.5000 0.5000 0.0000; neighbours 4 Pd at 3.03 Å, 8 Ce at 3.43 Å
Pd ×4 at 0.8716 0.6284 0.0000; neighbours 1 Pd at 2.80 Å, 6 Ce at 2.87–3.05 Å, 2 In at 3.03 Å
Volume 113.8 Å³ per formula unit, formation energy −103 kcal/mol
Same arrangement of atoms: Pu2Pd2In, Ca2Au2Pb, Pr2Pd2Pb, Nd2Rh2In